## Reaction energies between solids at 0 K (calculated)

2 Na2Se + ZrBr4 -> 4 NaBr + ZrSe2   -429 ± 30 kJ/mol
3 MgS + 2 LaN -> Mg3N2 + La2S3   -84 ± 30 kJ/mol
2 K3N + 3 CdO -> 3 K2O + Cd3N2   -423 ± 50 kJ/mol
3 BaS + Ga2Te3 -> 3 BaTe + Ga2S3   -17 ± 30 kJ/mol
3 CaO + 2 GdCl3 -> 3 CaCl2 + Gd2O3   -305 ± 20 kJ/mol
2 Na3N + 3 MgTe -> 3 Na2Te + Mg3N2   -937 ± 50 kJ/mol
Na2Se + K2O -> Na2O + K2Se   -67 ± 17 kJ/mol
Rb2Te + CdSe -> Rb2Se + CdTe   21 ± 14 kJ/mol

* * *

4 LuN + 3 HfTe2 ⟶ 2 Lu2Te3 + Hf3N4   -73 ± 13 kcal/mol
3 BeS + 2 NdCl3 ⟶ 3 BeCl2 + Nd2S3   42 ± 7 kcal/mol
6 AgF + Sc2Se3 ⟶ 3 Ag2Se + 2 ScF3   -300 ± 12 kcal/mol
2 ZnS + ZrF4 ⟶ 2 ZnF2 + ZrS2   65 ± 5 kcal/mol
3 Cs2S + 2 GaF3 ⟶ 6 CsF + Ga2S3   -95 ± 9 kcal/mol
Rb2O + Cs2Se ⟶ Rb2Se + Cs2O   -1 ± 4 kcal/mol